Relaxed crystal structures (computed, ±0.7 kcal/mol per atom)

PbMnO3
Space group P2/c (No. 13), 20 atoms in the conventional cell
Cell: a = 10.120 Å, b = 5.658 Å, c = 4.932 Å, β = 96.98 °
Mn ×2 at 0.5000 0.1254 0.2500; neighbours 6 O at 1.90 Å
Mn ×2 at 0.5000 0.6245 0.2500; neighbours 6 O at 1.90–1.91 Å
Pb ×4 at 0.8707 0.7812 0.9783; neighbours 5 O at 2.27–2.96 Å
O ×4 at 0.4032 0.6244 0.8926; neighbours 3 Mn at 1.90 Å
O ×4 at 0.5974 0.8760 0.1069; neighbours 3 Mn at 1.91 Å, 1 Pb at 2.96 Å
O ×4 at 0.0953 0.8183 0.0368; neighbours 4 Pb at 2.27–2.61 Å
Volume 70.1 Å³ per formula unit, formation energy -171 kcal/mol

Pb2Mn2O5
Space group Pnma (No. 62), 36 atoms in the conventional cell
Cell: a = 5.806 Å, b = 3.755 Å, c = 21.625 Å
Mn ×4 at 0.9289 0.7500 0.0496; neighbours 5 O at 1.85–2.07 Å
Mn ×4 at 0.3891 0.7500 0.1857; neighbours 6 O at 1.91–2.45 Å
Pb ×4 at 0.4229 0.2500 0.0700; neighbours 6 O at 2.29–2.90 Å
Pb ×4 at 0.3473 0.2500 0.3121; neighbours 8 O at 2.41–3.00 Å
O ×4 at 0.4346 0.2500 0.1757; neighbours 2 Mn at 1.91 Å, 3 Pb at 2.29–2.99 Å
O ×4 at 0.1534 0.7500 0.2587; neighbours 2 Mn at 1.95–2.09 Å, 4 Pb at 2.48–3.00 Å
O ×4 at 0.6887 0.7500 0.1059; neighbours 2 Mn at 1.85–2.45 Å, 4 Pb at 2.55–2.74 Å
O ×4 at 0.1994 0.7500 0.1119; neighbours 2 Mn at 1.94–2.07 Å, 2 Pb at 2.46 Å
O ×4 at 0.8984 0.2500 0.0287; neighbours 3 Mn at 1.94–1.97 Å, 1 Pb at 2.90 Å
Volume 117.9 Å³ per formula unit, formation energy -330 kcal/mol

PbMn7O12
Space group R-3 (No. 148), 60 atoms in the conventional cell
Cell: a = 10.481 Å, c = 6.391 Å
Mn ×9 at 0.3333 0.1667 0.1667; neighbours 6 O at 1.91–2.06 Å
Mn ×3 at 0.3333 0.6667 0.1667; neighbours 6 O at 1.91 Å
Mn ×9 at 0.3333 0.1667 0.6667; neighbours 6 O at 1.91–2.69 Å
Pb ×3 at 0.6667 0.3333 0.3333; neighbours 12 O at 2.64–2.73 Å
O ×18 at 0.2773 0.0504 0.9184; neighbours 4 Mn at 1.91–2.69 Å, 1 Pb at 2.73 Å
O ×18 at 0.1458 0.1552 0.6692; neighbours 3 Mn at 1.91–2.06 Å, 1 Pb at 2.64 Å
Volume 202.7 Å³ per formula unit, formation energy -880 kcal/mol

PbPr3Mn4O12
Space group Pm (No. 6), 20 atoms in the conventional cell
Cell: a = 5.457 Å, b = 7.703 Å, c = 5.464 Å, β = 90.30 °
Pr ×1 at 0.9926 0.5000 0.9668; neighbours 12 O at 2.38–3.24 Å
Pr ×1 at 0.4926 0.0000 0.5361; neighbours 12 O at 2.38–3.26 Å
Pr ×1 at 0.0020 0.0000 0.0307; neighbours 12 O at 2.39–3.09 Å
Mn ×2 at 0.9997 0.7506 0.4983; neighbours 6 O at 1.95–1.98 Å
Mn ×2 at 0.4999 0.2502 0.0036; neighbours 6 O at 1.96–1.98 Å
Pb ×1 at 0.5044 0.5000 0.4881; neighbours 10 O at 2.46–3.01 Å
O ×2 at 0.2187 0.7916 0.7815; neighbours 2 Mn at 1.98 Å, 3 Pr at 2.42–2.76 Å
O ×2 at 0.2773 0.2037 0.2798; neighbours 2 Mn at 1.97 Å, 3 Pr at 2.41–3.24 Å, 1 Pb at 2.83 Å
O ×2 at 0.7957 0.2792 0.2054; neighbours 2 Mn at 1.96 Å, 3 Pr at 2.40–3.26 Å, 1 Pb at 2.80 Å
O ×2 at 0.7251 0.7259 0.7236; neighbours 2 Mn at 1.95–1.98 Å, 1 Pb at 2.47 Å, 3 Pr at 2.63–3.09 Å
O ×1 at 0.4282 0.5000 0.9977; neighbours 2 Mn at 1.96 Å, 2 Pr at 2.38–3.09 Å, 2 Pb at 2.71–2.82 Å
O ×1 at 0.0550 0.5000 0.5201; neighbours 2 Mn at 1.96 Å, 2 Pb at 2.46–3.01 Å, 2 Pr at 2.47–3.04 Å
O ×1 at 0.5663 0.0000 0.9912; neighbours 2 Mn at 1.96 Å, 4 Pr at 2.39–3.09 Å
O ×1 at 0.9259 0.0000 0.4845; neighbours 2 Mn at 1.96 Å, 4 Pr at 2.38–3.10 Å
Volume 229.7 Å³ per formula unit, formation energy -1218 kcal/mol

Pb2MnReO6
Space group Imma (No. 74), 40 atoms in the conventional cell
Cell: a = 7.086 Å, b = 7.341 Å, c = 10.359 Å
Mn ×4 at 0.2500 0.7500 0.2500; neighbours 6 O at 1.91–2.04 Å
Re ×4 at 0.0000 0.0000 0.0000; neighbours 6 O at 1.89–1.94 Å
Pb ×4 at 0.2500 0.2500 0.2500; neighbours 6 O at 2.57–2.65 Å
Pb ×4 at 0.5000 0.5000 0.0000; neighbours 6 O at 2.56–2.62 Å
O ×4 at 0.0000 0.2500 0.0595; neighbours 2 Re at 1.94 Å, 2 Pb at 2.65 Å
O ×4 at 0.5000 0.7500 0.1806; neighbours 2 Mn at 1.91 Å, 2 Pb at 2.62 Å
O ×16 at 0.3102 0.9548 0.3765; neighbours 1 Re at 1.89 Å, 1 Mn at 2.04 Å, 2 Pb at 2.56 Å
Volume 134.7 Å³ per formula unit, formation energy -338 kcal/mol

Pb2MnReO6
Space group C2/m (No. 12), 20 atoms in the conventional cell
Cell: a = 9.619 Å, b = 5.698 Å, c = 5.843 Å, β = 125.77 °
Mn ×2 at 0.5000 0.5000 0.5000; neighbours 6 O at 2.15–2.18 Å
Re ×2 at 0.0000 0.5000 0.0000; neighbours 6 O at 1.83–1.98 Å
Pb ×4 at 0.2533 0.5000 0.7826; neighbours 7 O at 2.46–2.91 Å
O ×8 at 0.4491 0.2415 0.1842; neighbours 1 Re at 1.98 Å, 1 Mn at 2.18 Å, 2 Pb at 2.46–2.48 Å
O ×4 at 0.7725 0.5000 0.7026; neighbours 1 Re at 1.83 Å, 1 Mn at 2.15 Å, 3 Pb at 2.70–2.91 Å
Volume 129.9 Å³ per formula unit, formation energy -352 kcal/mol

* * *

Crystal structures of Pb3Mn7O15 (±7 meV/atom)

1) Cmc2_1, 289.6 Å³ per formula unit, relative energy 3 meV/atom; a = 17.353 Å, b = 9.880 Å, c = 13.513 Å
   Mn: 6 O at 1.85–2.22 Å, 0 to 1 Mn at 2.78 Å
   Pb: 4 to 8 O at 2.26–3.06 Å
   O: 2 to 3 Mn at 1.85–2.22 Å, 0 to 3 Pb at 2.26–3.06 Å
2) C2/c, 290.4 Å³ per formula unit, relative energy 0 meV/atom; a = 17.367 Å, b = 9.886 Å, c = 13.548 Å, β = 92.7 °
   Mn: 6 O at 1.85–2.26 Å, 0 to 1 Mn at 2.79 Å
   Pb: 4 to 9 O at 2.26–3.07 Å
   O: 2 to 3 Mn at 1.85–2.26 Å, 0 to 3 Pb at 2.26–3.07 Å

* * *

Crystal structures of PbMn7O12

a) R-3, 202.7 Å³ per formula unit, energy above the lowest 1 meV/atom; a = 10.481 Å, c = 6.391 Å
   Mn: 6 O at 1.91–2.69 Å
   Pb: 12 O at 2.64–2.73 Å
   O: 3 to 4 Mn at 1.91–2.69 Å, 1 Pb at 2.64–2.73 Å
b) P2/c, 202.9 Å³ per formula unit, energy above the lowest 0 meV/atom; a = 7.333 Å, b = 7.531 Å, c = 10.349 Å, β = 134.7 °
   Mn: 6 O at 1.89–2.66 Å
   Pb: 12 O at 2.64–2.79 Å
   O: 3 to 4 Mn at 1.89–2.66 Å, 1 Pb at 2.64–2.79 Å
c) Im-3, 201.4 Å³ per formula unit, energy above the lowest 5 meV/atom; a = 7.385 Å
   Mn: 4 to 6 O at 1.92–1.97 Å
   Pb: 12 O at 2.68 Å
   O: 3 Mn at 1.92–1.97 Å, 1 Pb at 2.68 Å

* * *

Relaxed crystal structures (±0.05 eV/atom)

### MgPbMnO3
Space group R3m (No. 160), 18 atoms in the conventional cell
Cell: a = 5.824 Å, c = 8.417 Å
Mg ×3 at 0.6667 0.3333 0.5728; neighbours 3 O at 1.98 Å
Mn ×3 at 0.6667 0.3333 0.8721; neighbours 6 O at 2.15–2.23 Å
Pb ×3 at 0.6667 0.3333 0.2089; neighbours 3 O at 2.26 Å
O ×9 at 0.3340 0.1670 0.6970; neighbours 1 Mg at 1.98 Å, 2 Mn at 2.15–2.23 Å, 1 Pb at 2.26 Å
Volume 82.4 Å³ per formula unit, formation energy -1.630 eV/atom

---

### KI
Space group Pm-3m (No. 221), 2 atoms in the conventional cell
Cell: a = 4.222 Å
K ×1 at 0.0000 0.0000 0.0000; neighbours 8 I at 3.66 Å
I ×1 at 0.5000 0.5000 0.5000; neighbours 8 K at 3.66 Å
Volume 75.2 Å³ per formula unit, formation energy -1.652 eV/atom

---

### Cs2RbTlCl6
Space group Fm-3m (No. 225), 40 atoms in the conventional cell
Cell: a = 11.121 Å
Cs ×8 at 0.2500 0.2500 0.7500; neighbours 12 Cl at 3.94 Å
Rb ×4 at 0.0000 0.5000 0.0000; neighbours 6 Cl at 3.01 Å
Tl ×4 at 0.0000 0.0000 0.0000; neighbours 6 Cl at 2.55 Å
Cl ×24 at 0.7290 0.5000 0.0000; neighbours 1 Tl at 2.55 Å, 1 Rb at 3.01 Å, 4 Cs at 3.94 Å
Volume 343.9 Å³ per formula unit, formation energy -1.745 eV/atom

---

### Ti8S3
Space group C2/m (No. 12), 88 atoms in the conventional cell
Cell: a = 24.979 Å, b = 3.302 Å, c = 19.235 Å, β = 122.92 °
Ti ×4 at 0.4063 0.0000 0.0855; neighbours 2 S at 2.48 Å, 6 Ti at 2.75–2.80 Å
Ti ×4 at 0.4898 0.5000 0.0747; neighbours 2 S at 2.53 Å, 8 Ti at 2.75–2.90 Å
Ti ×4 at 0.5594 0.5000 0.7810; neighbours 3 S at 2.43–2.52 Å, 4 Ti at 2.77–2.89 Å
Ti ×4 at 0.4492 0.0000 0.7777; neighbours 4 S at 2.51 Å, 2 Ti at 2.90 Å
Ti ×4 at 0.1516 0.0000 0.7031; neighbours 5 S at 2.51–3.01 Å, 2 Ti at 2.90 Å
Ti ×4 at 0.6643 0.5000 0.3457; neighbours 2 S at 2.53–2.60 Å, 4 Ti at 2.82–2.90 Å
Ti ×4 at 0.4905 0.5000 0.5888; neighbours 4 S at 2.49–2.59 Å, 4 Ti at 2.86 Å
Ti ×4 at 0.1708 0.5000 0.8386; neighbours 2 S at 2.56–2.57 Å, 8 Ti at 2.75–2.90 Å
Ti ×4 at 0.4202 0.0000 0.9278; neighbours 4 S at 2.49–2.51 Å, 4 Ti at 2.81–2.90 Å
Ti ×4 at 0.2822 0.0000 0.8938; neighbours 4 S at 2.48–2.49 Å, 2 Ti at 2.90 Å
Ti ×4 at 0.7965 0.5000 0.3714; neighbours 3 S at 2.43–2.52 Å, 5 Ti at 2.74–2.88 Å
Ti ×4 at 0.0680 0.5000 0.5564; neighbours 3 S at 2.44–2.56 Å, 6 Ti at 2.86–2.88 Å
Ti ×4 at 0.6998 0.5000 0.9689; neighbours 1 S at 2.55 Å, 6 Ti at 2.68–2.80 Å
Ti ×4 at 0.2333 0.0000 0.5404; neighbours 1 S at 2.54 Å, 6 Ti at 2.69–2.82 Å
Ti ×4 at 0.6219 0.0000 0.4314; neighbours 4 S at 2.47–2.48 Å
Ti ×4 at 0.3032 0.0000 0.7500; neighbours 4 S at 2.49–2.52 Å, 4 Ti at 2.84–2.90 Å
S ×4 at 0.5546 0.5000 0.3231; neighbours 7 Ti at 2.43–2.53 Å
S ×4 at 0.7578 0.5000 0.2199; neighbours 8 Ti at 2.48–2.57 Å
S ×4 at 0.8718 0.0000 0.4678; neighbours 9 Ti at 2.43–3.01 Å
S ×4 at 0.3921 0.5000 0.8144; neighbours 8 Ti at 2.49–2.60 Å
S ×4 at 0.3702 0.5000 0.9721; neighbours 8 Ti at 2.48–2.55 Å
S ×4 at 0.5713 0.0000 0.6916; neighbours 8 Ti at 2.51–2.56 Å
Volume 166.5 Å³ per formula unit, formation energy -0.973 eV/atom

---

### Y3Sc3Ga2O12
Space group Ia-3d (No. 230), 160 atoms in the conventional cell
Cell: a = 12.556 Å
Y ×24 at 0.3750 0.0000 0.7500; neighbours 8 O at 2.38–2.46 Å
Sc ×24 at 0.7500 0.3750 0.5000; neighbours 4 O at 1.95 Å
Ga ×16 at 0.2500 0.7500 0.7500; neighbours 6 O at 2.01 Å
O ×96 at 0.9431 0.1475 0.4764; neighbours 1 Sc at 1.95 Å, 1 Ga at 2.01 Å, 2 Y at 2.38–2.46 Å
Volume 247.4 Å³ per formula unit, formation energy -3.404 eV/atom

---

### Li2MnP2O7
Space group P2_1/c (No. 14), 48 atoms in the conventional cell
Cell: a = 8.470 Å, b = 4.975 Å, c = 14.007 Å, β = 116.19 °
Li ×4 at 0.9966 0.7085 0.4211; neighbours 4 O at 1.87–2.00 Å
Li ×4 at 0.4305 0.2315 0.3105; neighbours 4 O at 1.99–2.41 Å
Mn ×4 at 0.7195 0.7574 0.4816; neighbours 6 O at 2.08–2.49 Å
P ×4 at 0.3005 0.7355 0.3766; neighbours 4 O at 1.51–1.60 Å
P ×4 at 0.8159 0.2212 0.3506; neighbours 4 O at 1.52–1.60 Å
O ×4 at 0.2099 0.8591 0.4378; neighbours 1 P at 1.51 Å, 1 Li at 1.87 Å, 1 Mn at 2.16 Å
O ×4 at 0.3301 0.4359 0.3966; neighbours 1 P at 1.52 Å, 1 Li at 2.03 Å, 1 Mn at 2.16 Å
O ×4 at 0.9940 0.3099 0.4364; neighbours 1 P at 1.52 Å, 2 Li at 1.96–2.00 Å, 1 Mn at 2.20 Å
O ×4 at 0.7836 0.9209 0.3536; neighbours 1 P at 1.52 Å, 2 Li at 1.94–2.41 Å, 1 Mn at 2.24 Å
O ×4 at 0.6671 0.3933 0.3489; neighbours 1 P at 1.52 Å, 1 Li at 2.00 Å, 1 Mn at 2.49 Å
O ×4 at 0.1606 0.7771 0.2548; neighbours 2 P at 1.60 Å
O ×4 at 0.4631 0.8855 0.3879; neighbours 1 P at 1.51 Å, 1 Li at 1.99 Å, 1 Mn at 2.08 Å
Volume 132.4 Å³ per formula unit, formation energy -2.574 eV/atom

---

### LuNi2Si2
Space group I4/mmm (No. 139), 10 atoms in the conventional cell
Cell: a = 3.888 Å, c = 9.508 Å
Lu ×2 at 0.0000 0.0000 0.0000; neighbours 10 Si at 2.99–3.58 Å, 8 Ni at 3.07 Å, 4 Lu at 3.89 Å
Si ×4 at 0.0000 0.0000 0.6240; neighbours 4 Ni at 2.28 Å, 1 Si at 2.36 Å, 5 Lu at 2.99–3.58 Å
Ni ×4 at 0.0000 0.5000 0.7500; neighbours 4 Si at 2.28 Å, 4 Ni at 2.75 Å, 4 Lu at 3.07 Å
Volume 71.8 Å³ per formula unit, formation energy -0.833 eV/atom

---

### ZnGaPS
Space group R3m (No. 160), 12 atoms in the conventional cell
Cell: a = 3.832 Å, c = 18.851 Å
Zn ×3 at 0.0000 0.0000 0.0014; neighbours 1 P at 2.35 Å, 3 S at 2.37 Å
Ga ×3 at 0.3333 0.6667 0.1658; neighbours 3 P at 2.34 Å, 1 S at 2.34 Å
P ×3 at 0.0000 0.0000 0.1262; neighbours 3 Ga at 2.34 Å, 1 Zn at 2.35 Å
S ×3 at 0.3333 0.6667 0.2900; neighbours 1 Ga at 2.34 Å, 3 Zn at 2.37 Å
Volume 79.9 Å³ per formula unit, formation energy -0.755 eV/atom